## Relaxed crystal structures (computed, ±0.05 eV/atom)

Na3Cu2SbO6
Space group C2/m (No. 12), 24 atoms in the conventional cell
Cell: a = 5.648 Å, b = 8.827 Å, c = 5.787 Å, β = 113.27 °
Na ×4; neighbours 6 O at 2.32–2.40 Å
Na ×2; neighbours 6 O at 2.32–2.74 Å
Cu ×4; neighbours 4 O at 2.01 Å
Sb ×2; neighbours 6 O at 1.97–2.06 Å
O ×8; neighbours 1 Sb at 1.97 Å, 1 Cu at 2.01 Å, 3 Na at 2.32 Å
O ×4; neighbours 2 Cu at 2.01 Å, 1 Sb at 2.06 Å, 3 Na at 2.40–2.74 Å
Volume 132.5 Å³ per formula unit, formation energy -1.560 eV/atom

HfBO3
Space group Cm (No. 8), 10 atoms in the conventional cell
Cell: a = 5.336 Å, b = 6.281 Å, c = 3.143 Å, β = 98.10 °
Hf ×2; neighbours 6 O at 2.11–2.35 Å
B ×2; neighbours 3 O at 1.33–1.38 Å
O ×2; neighbours 1 B at 1.33 Å, 2 Hf at 2.11–2.35 Å
O ×4; neighbours 1 B at 1.38 Å, 2 Hf at 2.17 Å
Volume 52.1 Å³ per formula unit, formation energy -2.812 eV/atom

AlH11SiC3O
Space group C2/c (No. 15), 136 atoms in the conventional cell
Cell: a = 19.113 Å, b = 7.663 Å, c = 9.642 Å, β = 99.53 °
Al ×8; neighbours 3 H at 1.58–1.88 Å, 2 O at 1.82–1.89 Å
Si ×8; neighbours 1 O at 1.68 Å, 3 C at 1.85 Å
H ×8; neighbours 1 C at 1.09 Å
H ×8; neighbours 1 C at 1.09 Å
H ×8; neighbours 1 C at 1.09 Å
H ×8; neighbours 1 C at 1.09 Å
H ×8; neighbours 1 C at 1.09 Å
H ×8; neighbours 1 C at 1.09 Å
H ×8; neighbours 1 C at 1.09 Å
H ×8; neighbours 1 C at 1.09 Å
H ×8; neighbours 1 C at 1.09 Å
H ×8; neighbours 1 Al at 1.58 Å
H ×8; neighbours 2 Al at 1.65–1.88 Å
C ×8; neighbours 3 H at 1.09 Å, 1 Si at 1.86 Å
C ×8; neighbours 3 H at 1.09 Å, 1 Si at 1.85 Å
C ×8; neighbours 3 H at 1.09 Å, 1 Si at 1.86 Å
O ×8; neighbours 1 Si at 1.68 Å, 2 Al at 1.82–1.89 Å
Volume 174.1 Å³ per formula unit, formation energy -0.480 eV/atom

RuN5Cl3
Space group Pnma (No. 62), 36 atoms in the conventional cell
Cell: a = 14.979 Å, b = 5.980 Å, c = 7.354 Å
Ru ×4; neighbours 4 N at 1.67–1.97 Å
N ×4; neighbours 1 Ru at 1.69 Å
N ×4; neighbours 1 Ru at 1.67 Å
N ×8; neighbours 1 Cl at 1.57 Å, 1 Ru at 1.97 Å
N ×4; neighbours 2 Cl at 1.69 Å
Cl ×4; neighbours 2 N at 1.57 Å
Cl ×8; neighbours 1 N at 1.69 Å
Volume 164.7 Å³ per formula unit, formation energy 1.553 eV/atom